Crystal structures of Na8MgCr2O8 (calculated, ±7 meV/atom)

A) P1, 259.0 Å³ per formula unit, relative energy 2 meV/atom; a = 5.904 Å, b = 5.919 Å, c = 8.834 Å, α = 71.1 °, β = 84.4 °, γ = 62.6 °
   Na: 4 to 5 O at 2.20–2.87 Å
   Mg: 4 O at 1.92–2.00 Å
   Cr: 4 O at 1.82–1.98 Å
   O: 1 Cr at 1.82–1.98 Å, 3 to 5 Na at 2.20–2.87 Å, 0 to 1 Mg at 1.92–2.00 Å

B) P1, 259.2 Å³ per formula unit, relative energy 0 meV/atom; a = 5.433 Å, b = 5.973 Å, c = 8.908 Å, α = 72.5 °, β = 87.7 °, γ = 70.5 °
   Na: 4 to 5 O at 2.15–3.04 Å
   Mg: 4 O at 1.97–2.00 Å
   Cr: 4 O at 1.84–2.03 Å
   O: 1 Cr at 1.84–2.03 Å, 0 to 1 Mg at 1.97–2.00 Å, 3 to 6 Na at 2.15–3.04 Å


Crystal structures of Na8MgMo2N4O4 (±3 kcal/mol)

a) P1, 287.4 Å³ per formula unit, energy above the lowest 11.7 kcal/mol
   Na: 1 to 4 O at 2.18–2.96 Å, 0 to 4 N at 2.37–2.98 Å
   Mg: 1 O at 1.96 Å, 3 N at 2.03–2.29 Å
   Mo: 2 N at 1.78–1.83 Å, 2 O at 1.88–2.05 Å
   N: 1 Mo at 1.78–1.83 Å, 3 to 5 Na at 2.37–2.98 Å, 0 to 1 Mg at 2.03–2.29 Å
   O: 0 to 1 Mg at 1.96 Å, 1 Mo at 1.88–2.05 Å, 4 to 5 Na at 2.18–2.96 Å
b) P1, 283.2 Å³ per formula unit, energy above the lowest 5.2 kcal/mol
   Na: 0 to 4 O at 2.22–2.58 Å, 0 to 4 N at 2.29–2.97 Å
   Mg: 4 O at 1.95–2.15 Å
   Mo: 2 N at 1.79–1.82 Å, 2 O at 1.99–2.06 Å
   N: 1 Mo at 1.79–1.82 Å, 4 to 6 Na at 2.29–2.97 Å
   O: 1 Mo at 1.99–2.06 Å, 1 Mg at 1.95–2.15 Å, 3 to 4 Na at 2.22–2.58 Å
c) P1, 291.8 Å³ per formula unit, energy above the lowest 0.0 kcal/mol
   Na: 0 to 4 O at 2.23–3.03 Å, 0 to 4 N at 2.30–2.71 Å
   Mg: 4 O at 1.96–1.99 Å
   Mo: 2 N at 1.78–1.82 Å, 2 O at 2.02–2.05 Å
   N: 1 Mo at 1.78–1.82 Å, 4 to 5 Na at 2.30–2.71 Å
   O: 1 Mg at 1.96–1.99 Å, 1 Mo at 2.02–2.05 Å, 3 to 5 Na at 2.23–3.03 Å


Crystal structures of Na8MgTi2O8 (±7 meV/atom)

1) Amm2, 303.1 Å³ per formula unit, relative energy 71 meV/atom; a = 6.517 Å, b = 8.761 Å, c = 10.618 Å
   Na: 3 O at 2.18–2.50 Å
   Mg: 2 O at 2.01 Å
   Ti: 4 O at 1.77–1.88 Å
   O: 1 Ti at 1.77–1.88 Å, 2 to 4 Na at 2.18–2.50 Å, 0 to 1 Mg at 2.01 Å

2) Amm2, 312.5 Å³ per formula unit, relative energy 18 meV/atom; a = 6.361 Å, b = 8.857 Å, c = 11.092 Å
   Na: 3 O at 2.21–2.51 Å
   Mg: 4 O at 1.97–2.01 Å
   Ti: 4 O at 1.78–1.89 Å
   O: 1 Ti at 1.78–1.89 Å, 2 to 4 Na at 2.21–2.51 Å, 0 to 1 Mg at 1.97–2.01 Å

3) C2/m, 298.5 Å³ per formula unit, relative energy 0 meV/atom; a = 11.355 Å, b = 9.237 Å, c = 5.989 Å, β = 108.1 °
   Na: 4 O at 2.28–2.60 Å
   Mg: 4 O at 2.08 Å
   Ti: 4 O at 1.80–1.84 Å
   O: 1 Ti at 1.80–1.84 Å, 0 to 1 Mg at 2.08 Å, 3 to 6 Na at 2.28–2.60 Å


Crystal structures of Na8Si7O18 (±5 kcal/mol)

1) R-3m, 363.6 Å³ per formula unit, energy above the lowest 0.0 kcal/mol; a = 9.860 Å, c = 12.955 Å
   Na: 6 to 8 O at 2.20–2.68 Å
   Si: 4 to 6 O at 1.57–1.80 Å
   O: 1 to 2 Si at 1.57–1.80 Å, 3 to 4 Na at 2.20–2.68 Å

2) P1, 473.3 Å³ per formula unit, energy above the lowest 407.6 kcal/mol; a = 5.639 Å, b = 7.524 Å, c = 11.923 Å, α = 102.6 °, β = 102.4 °, γ = 97.7 °
   Na: 4 to 6 O at 2.14–2.91 Å
   Si: 2 to 4 O at 1.56–1.85 Å, 0 to 2 Si at 2.36 Å
   O: 0 to 3 Si at 1.56–1.85 Å, 0 to 4 Na at 2.14–2.91 Å, 0 to 1 O at 1.47–1.52 Å

3) P1, 469.3 Å³ per formula unit, energy above the lowest 406.1 kcal/mol; a = 5.634 Å, b = 7.546 Å, c = 11.533 Å, α = 101.8 °, β = 100.3 °, γ = 94.1 °
   Na: 5 to 6 O at 2.13–3.02 Å
   Si: 2 to 4 O at 1.55–1.87 Å, 0 to 2 Si at 2.38 Å
   O: 0 to 3 Si at 1.55–1.87 Å, 0 to 4 Na at 2.13–3.02 Å, 0 to 1 O at 1.46–1.52 Å


Crystal structures of Na8SnO6 (±7 meV/atom)

a) R-3, 187.4 Å³ per formula unit, energy above the lowest 36 meV/atom; a = 6.234 Å, c = 16.704 Å
   Na (0.333, 0.667, 0.326): 6 O at 2.44–2.67 Å
   Na (0.282, 0.971, 0.218): 4 O at 2.21–2.43 Å
   Sn (0.667, 0.333, 0.333): 6 O at 2.15 Å
   O (0.277, 0.986, 0.072): 1 Sn at 2.15 Å, 6 Na at 2.21–2.67 Å
b) P6_3cm, 224.4 Å³ per formula unit, energy above the lowest 0 meV/atom; a = 6.397 Å, c = 12.663 Å
   Na (0.698, 0.698, 0.269): 4 O at 2.31–2.42 Å
   Na (0.600, 0.600, 0.626): 4 O at 2.29–2.58 Å
   Na (0.667, 0.333, 0.910): 4 O at 2.34–2.40 Å
   Sn (0.000, 0.000, 0.497): 4 O at 1.95–1.99 Å
   O (0.709, 0.709, 0.451): 1 Sn at 1.95 Å, 4 Na at 2.31–2.34 Å
   O (0.667, 0.333, 0.720): 7 Na at 2.29–2.40 Å
   O (0.000, 0.000, 0.654): 1 Sn at 1.99 Å, 6 Na at 2.42–2.58 Å


Crystal structures of Na9Ca2Nb4Si6P3O36 (±9 kcal/mol)

A) P1, 770.8 Å³ per formula unit, relative energy 26.8 kcal/mol
   Na: 5 to 8 O at 2.21–3.04 Å
   Ca: 6 to 7 O at 2.18–3.15 Å
   Nb: 6 O at 1.83–2.19 Å
   Si: 4 O at 1.56–1.70 Å
   P: 4 O at 1.48–1.60 Å
   O: 0 to 1 Si at 1.56–1.70 Å, 0 to 1 Nb at 1.83–2.19 Å, 0 to 4 Na at 2.21–3.04 Å, 0 to 1 Ca at 2.18–3.15 Å, 0 to 1 P at 1.48–1.60 Å

B) P1, 772.9 Å³ per formula unit, relative energy 0.0 kcal/mol
   Na: 5 to 9 O at 2.20–3.05 Å
   Ca: 6 to 7 O at 2.07–3.13 Å
   Nb: 6 O at 1.84–2.17 Å
   Si: 4 O at 1.55–1.71 Å
   P: 4 O at 1.47–1.59 Å
   O: 0 to 1 P at 1.47–1.59 Å, 0 to 1 Ca at 2.07–3.13 Å, 0 to 4 Na at 2.20–3.05 Å, 0 to 1 Si at 1.55–1.71 Å, 0 to 1 Nb at 1.84–2.17 Å